Crystal structure (computed, ±0.03 eV per atom)

### Fe3C9Se2O9
Space group P-1 (No. 2), 46 atoms in the conventional cell
Cell: a = 6.631 Å, b = 9.107 Å, c = 12.906 Å, α = 82.67 °, β = 85.14 °, γ = 68.80 °
Fe ×2 at 0.6626 0.2694 0.3395; neighbours 3 C at 1.78–1.81 Å, 2 Se at 2.35 Å, 1 Fe at 2.62 Å
Fe ×2 at 0.5892 0.1969 0.1596; neighbours 3 C at 1.79 Å, 2 Se at 2.35 Å, 2 Fe at 2.62 Å
Fe ×2 at 0.7170 0.9052 0.2525; neighbours 3 C at 1.78–1.82 Å, 2 Se at 2.35 Å, 1 Fe at 2.63 Å
C ×2 at 0.1659 0.6138 0.6816; neighbours 1 O at 1.14 Å, 1 Fe at 1.80 Å
C ×2 at 0.6853 0.7248 0.8817; neighbours 1 O at 1.14 Å, 1 Fe at 1.80 Å
C ×2 at 0.9244 0.7741 0.1713; neighbours 1 O at 1.14 Å, 1 Fe at 1.82 Å
C ×2 at 0.2045 0.2024 0.6233; neighbours 1 O at 1.14 Å, 1 Fe at 1.78 Å
C ×2 at 0.2584 0.8174 0.5320; neighbours 1 O at 1.14 Å, 1 Fe at 1.78 Å
C ×2 at 0.6892 0.0882 0.0486; neighbours 1 O at 1.15 Å, 1 Fe at 1.79 Å
C ×2 at 0.6347 0.3784 0.1172; neighbours 1 O at 1.14 Å, 1 Fe at 1.80 Å
C ×2 at 0.4294 0.4349 0.3765; neighbours 1 O at 1.14 Å, 1 Fe at 1.81 Å
C ×2 at 0.5220 0.8170 0.2314; neighbours 1 O at 1.14 Å, 1 Fe at 1.81 Å
Se ×2 at 0.4458 0.1205 0.3218; neighbours 3 Fe at 2.35 Å
Se ×2 at 0.9184 0.0735 0.2455; neighbours 3 Fe at 2.35 Å
O ×2 at 0.7507 0.0253 0.9745; neighbours 1 C at 1.15 Å
O ×2 at 0.1629 0.2676 0.5418; neighbours 1 C at 1.14 Å
O ×2 at 0.2111 0.8754 0.4495; neighbours 1 C at 1.14 Å
O ×2 at 0.9455 0.3096 0.8787; neighbours 1 C at 1.14 Å
O ×2 at 0.7127 0.4605 0.5961; neighbours 1 C at 1.14 Å
O ×2 at 0.3401 0.5062 0.9153; neighbours 1 C at 1.14 Å
O ×2 at 0.8581 0.6751 0.9095; neighbours 1 C at 1.14 Å
O ×2 at 0.9439 0.4595 0.3064; neighbours 1 C at 1.14 Å
O ×2 at 0.4045 0.7542 0.2221; neighbours 1 C at 1.14 Å
Volume 360.0 Å³ per formula unit, formation energy -16.98 eV per formula unit